Relaxed crystal structures (calculated, from a machine-learned potential, ±0.05 eV/atom)

Li10Co3Fe5O16
Space group P1 (No. 1), 34 atoms in the conventional cell
Cell: a = 5.835 Å, b = 5.850 Å, c = 9.640 Å, α = 90.13 °, β = 90.19 °, γ = 119.47 °
Li ×1 at 0.3956 0.2015 0.0516
Li ×1 at 0.8040 0.6039 0.0504
Li ×1 at 0.8145 0.1972 0.0572
Li ×1 at 0.6704 0.3404 0.2713
Li ×1 at 0.9982 0.9910 0.9843
Li ×1 at 0.9989 0.0027 0.4885
Li ×1 at 0.1967 0.8081 0.5580
Li ×1 at 0.6186 0.8034 0.5595
Li ×1 at 0.3390 0.6697 0.7719
Li ×1 at 0.2130 0.4048 0.5560
Fe ×1 at 0.6632 0.3385 0.5290
Fe ×1 at 0.3204 0.6592 0.0258
Fe ×1 at 0.8289 0.1657 0.7854
Fe ×1 at 0.1682 0.3426 0.2871
Fe ×1 at 0.6596 0.8342 0.2855
Co ×1 at 0.3336 0.1636 0.7866
Co ×1 at 0.1683 0.8368 0.2874
Co ×1 at 0.8285 0.6552 0.7878
O ×1 at 0.3314 0.1824 0.4159
O ×1 at 0.5225 0.5010 0.6673
O ×1 at 0.6758 0.3397 0.9024
O ×1 at 0.5172 0.0188 0.6583
O ×1 at 0.8238 0.6704 0.4122
O ×1 at 0.9937 0.0083 0.1750
O ×1 at 0.9825 0.9762 0.6785
O ×1 at 0.9816 0.4940 0.6669
O ×1 at 0.1486 0.8127 0.9074
O ×1 at 0.8342 0.1731 0.4075
O ×1 at 0.0157 0.5052 0.1618
O ×1 at 0.4949 0.9820 0.1554
O ×1 at 0.3382 0.6685 0.4071
O ×1 at 0.1555 0.3255 0.9144
O ×1 at 0.4911 0.5090 0.1632
O ×1 at 0.6676 0.8207 0.9034
Volume 286.5 Å³ per formula unit, formation energy −1.816 eV/atom

CaMg14V
Space group P-6m2 (No. 187), 16 atoms in the conventional cell
Cell: a = 6.450 Å, c = 10.272 Å
Ca ×1 at 0.6667 0.3333 0.0000
Mg ×3 at 0.6769 0.8384 0.0000
Mg ×3 at 0.6623 0.8312 0.5000
Mg ×6 at 0.8317 0.1683 0.2643
Mg ×2 at 0.3333 0.6667 0.2418
V ×1 at 0.6667 0.3333 0.5000
Volume 370.1 Å³ per formula unit, formation energy 0.097 eV/atom